Polymorphs of TmRh4B4 (calculated, from a machine-learned potential, ±6 kJ/mol)

A) Ccce, 102.5 Å³ per formula unit, energy above the lowest 0.5 kJ/mol; a = 7.426 Å, b = 22.237 Å, c = 7.448 Å; origin choice 2
   Tm (0.500, 0.583, 0.250): 12 Rh at 2.88–3.21 Å, 12 B at 2.93–3.22 Å
   Tm (0.000, 0.750, 0.250): 12 Rh at 2.94–3.16 Å, 12 B at 2.95–3.12 Å
   B (0.139, 0.639, 0.421): 1 B at 1.77 Å, 5 Rh at 2.17–2.24 Å, 3 Tm at 2.94–3.22 Å
   B (0.168, 0.529, 0.111): 1 B at 1.76 Å, 5 Rh at 2.14–2.23 Å, 3 Tm at 2.93–3.20 Å
   B (0.353, 0.803, 0.415): 1 B at 1.77 Å, 5 Rh at 2.15–2.22 Å, 3 Tm at 2.97–3.12 Å
   Rh (0.119, 0.542, 0.403): 5 B at 2.15–2.23 Å, 6 Rh at 2.69–3.04 Å, 3 Tm at 2.88–3.19 Å
   Rh (0.152, 0.625, 0.133): 5 B at 2.14–2.24 Å, 6 Rh at 2.67–3.04 Å, 3 Tm at 2.88–3.21 Å
   Rh (0.353, 0.707, 0.373): 5 B at 2.15–2.22 Å, 6 Rh at 2.66–3.10 Å, 3 Tm at 2.94–3.16 Å
B) P4_2/nmc, 102.5 Å³ per formula unit, energy above the lowest 0.0 kJ/mol; a = 5.279 Å, c = 7.358 Å; origin choice 2
   Tm (0.250, 0.750, 0.750): 12 Rh at 2.91–3.14 Å, 12 B at 2.99–3.12 Å
   B (0.080, 0.250, 0.898): 1 B at 1.80 Å, 5 Rh at 2.18–2.21 Å, 3 Tm at 2.99–3.12 Å
   Rh (0.501, 0.250, 0.604): 5 B at 2.18–2.21 Å, 6 Rh at 2.63–3.05 Å, 3 Tm at 2.91–3.14 Å

---

Crystal structure (±0.05 eV/atom)

### TmRu2
Space group P6_3/mmc (No. 194), 12 atoms in the conventional cell
Cell: a = 5.213 Å, c = 8.721 Å
Tm ×4 at 0.3333 0.6667 0.4336
Ru ×2 at 0.0000 0.0000 0.5000
Ru ×6 at 0.8288 0.1712 0.2500
Volume 51.3 Å³ per formula unit, formation energy -0.317 eV/atom

---

Polymorphs of TmRu3 (±3 kJ/mol)

A) Pm-3m, 63.1 Å³ per formula unit, energy above the lowest 0.0 kJ/mol
   Tm: 12 Ru at 2.82 Å, 6 Tm at 3.98 Å
   Ru: 8 Ru at 2.82 Å, 4 Tm at 2.82 Å
B) I4/mmm, 63.1 Å³ per formula unit, energy above the lowest 2.8 kJ/mol
   Tm: 14 Ru at 2.81–3.99 Å, 4 Tm at 3.98 Å
   Ru: 8 Ru at 2.81 Å, 4 Tm at 2.82 Å
   Ru: 6 Tm at 2.81–3.99 Å, 8 Ru at 2.82 Å